# Crystal structure (computed, ±0.05 eV/atom)

LiCu2Si12C27H81
Space group P-1 (No. 2), 246 atoms in the conventional cell
Cell: a = 12.813 Å, b = 13.565 Å, c = 16.822 Å, α = 96.44 °, β = 99.02 °, γ = 117.96 °
Li: neighbours 1 C at 2.44 Å, 2 Cu at 2.57–2.60 Å, 2 Si at 2.85–2.92 Å
Cu: neighbours 2 Si at 2.29–2.40 Å, 1 Cu at 2.44 Å, 1 Li at 2.57–2.60 Å
Si: neighbours 0 to 3 C at 1.87–1.90 Å, 1 to 3 Si at 2.34–2.37 Å, 0 to 2 Cu at 2.29–2.40 Å, 0 to 1 Li at 2.85–2.92 Å
H: neighbours 1 C at 1.09 Å
C: neighbours 3 H at 1.09 Å, 1 Si at 1.87–1.90 Å, 0 to 1 Li at 2.44 Å
Volume 1246.2 Å³ per formula unit, formation energy -0.182 eV/atom